Mg2AX3S8 (R-3m), formation energy in eV/atom (calculated, machine-learned potential, ±0.03 eV/atom)

A \ X  Ti      V       Cr
Sc     −1.670          −1.381
Y      −1.688  −1.437  −1.381
La     −1.637  −1.384  −1.316